Crystal structures of NaSrCeBiO6 (calculated, ±6 kJ/mol)

1) F-43m, 152.0 Å³ per formula unit, energy above the lowest 71.3 kJ/mol
   Na: 12 O at 3.00 Å
   Sr: 12 O at 3.00 Å
   Ce: 6 O at 2.18 Å
   Bi: 6 O at 2.06 Å
   O: 1 Bi at 2.06 Å, 1 Ce at 2.18 Å, 2 Na at 3.00 Å, 2 Sr at 3.00 Å
2) Pnnn, 144.4 Å³ per formula unit, energy above the lowest 0.0 kJ/mol
   Na: 4 O at 2.40–2.51 Å
   Sr: 8 to 12 O at 2.59–3.20 Å
   Ce: 6 O at 2.20 Å
   Bi: 6 O at 2.08 Å
   O: 1 Bi at 2.08 Å, 1 Ce at 2.20 Å, 0 to 1 Na at 2.40–2.51 Å, 1 to 2 Sr at 2.59–3.20 Å

* * *

Crystal structures of Mg14CeC (±7 meV/atom)

a) P1, 363.4 Å³ per formula unit, relative energy 1 meV/atom; a = 6.324 Å, b = 6.333 Å, c = 9.346 Å, α = 91.0 °, β = 90.7 °, γ = 103.8 °
   Ce: 1 C at 2.37 Å, 15 Mg at 3.24–4.20 Å
   Mg: 6 to 12 Mg at 2.91–3.51 Å, 0 to 2 Ce at 3.24–4.20 Å, 0 to 1 C at 2.24–2.26 Å
   C: 5 Mg at 2.24–2.26 Å, 1 Ce at 2.37 Å
b) P1, 366.7 Å³ per formula unit, relative energy 0 meV/atom; a = 6.391 Å, b = 6.510 Å, c = 10.214 Å, α = 94.3 °, β = 93.7 °, γ = 119.4 °
   Ce: 1 C at 2.40 Å, 15 Mg at 3.19–4.11 Å
   Mg: 7 to 12 Mg at 2.83–3.50 Å, 0 to 2 Ce at 3.19–4.11 Å, 0 to 1 C at 2.23–2.27 Å
   C: 5 Mg at 2.23–2.27 Å, 1 Ce at 2.40 Å

* * *

Crystal structures of Mg6CeC

a) Amm2, 192.6 Å³ per formula unit, relative energy 153 meV/atom
   Ce: 2 C at 2.45 Å, 12 Mg at 3.24–3.84 Å, 2 Ce at 4.78 Å
   Mg: 7 Mg at 2.97–3.34 Å, 2 Ce at 3.29 Å
   Mg: 10 Mg at 2.99–3.31 Å, 2 Ce at 3.84 Å
   Mg: 1 C at 2.20 Å, 7 Mg at 2.99–3.30 Å, 2 Ce at 3.24 Å
   Mg: 1 C at 2.14 Å, 10 Mg at 3.15–3.34 Å, 2 Ce at 3.59 Å
   C: 3 Mg at 2.14–2.20 Å, 2 Ce at 2.45 Å
b) Pm, 175.6 Å³ per formula unit, relative energy 0 meV/atom
   Ce: 1 C at 2.36 Å, 12 Mg at 3.30–3.70 Å, 2 Ce at 3.44 Å
   Mg: 1 C at 2.23 Å, 12 Mg at 3.01–3.44 Å
   Mg: 12 Mg at 3.08–3.44 Å
   Mg: 2 C at 2.23 Å, 7 Mg at 2.84–3.44 Å, 4 Ce at 3.30–3.51 Å
   Mg: 2 C at 2.23 Å, 10 Mg at 2.84–3.44 Å, 2 Ce at 3.36 Å
   Mg: 10 Mg at 3.06–3.44 Å, 2 Ce at 3.70 Å
   Mg: 7 Mg at 2.98–3.44 Å, 4 Ce at 3.48–3.51 Å
   C: 5 Mg at 2.23 Å, 1 Ce at 2.36 Å

* * *

Relaxed crystal structures (±5 kJ/mol per atom)

### CeH3CSO7
Space group P4_1 (No. 76), 52 atoms in the conventional cell
Cell: a = 6.944 Å, c = 11.660 Å
Ce ×4 at 0.3578 0.1113 0.7230; neighbours 9 O at 2.38–2.76 Å
H ×4 at 0.8430 0.0135 0.6799; neighbours 1 C at 1.09 Å
H ×4 at 0.5406 0.3756 0.5425; neighbours 1 O at 0.97 Å
H ×4 at 0.5968 0.1749 0.4960; neighbours 1 O at 0.97 Å
C ×4 at 0.8499 0.0984 0.7586; neighbours 1 H at 1.09 Å, 2 O at 1.25 Å
S ×4 at 0.2496 0.6145 0.7830; neighbours 4 O at 1.46–1.48 Å
O ×4 at 0.3932 0.4658 0.7517; neighbours 1 S at 1.48 Å, 1 Ce at 2.50 Å
O ×4 at 0.1291 0.5396 0.8755; neighbours 1 S at 1.46 Å, 1 Ce at 2.38 Å
O ×4 at 0.1300 0.6611 0.6830; neighbours 1 S at 1.47 Å, 1 Ce at 2.45 Å
O ×4 at 0.3454 0.7901 0.8234; neighbours 1 S at 1.47 Å, 1 Ce at 2.52 Å
O ×4 at 0.6971 0.1428 0.8095; neighbours 1 C at 1.25 Å, 2 Ce at 2.57–2.76 Å
O ×4 at 0.0133 0.1474 0.7973; neighbours 1 C at 1.27 Å, 2 Ce at 2.56–2.66 Å
O ×4 at 0.5636 0.2427 0.5659; neighbours 2 H at 0.97 Å, 1 Ce at 2.50 Å
Volume 140.6 Å³ per formula unit, formation energy -2343 kJ/mol

---

### CeH3CSO7
Space group P4_3 (No. 78), 52 atoms in the conventional cell
Cell: a = 6.940 Å, c = 11.666 Å
Ce ×4 at 0.6427 0.8891 0.4783; neighbours 9 O at 2.38–2.77 Å
H ×4 at 0.1577 0.9865 0.5217; neighbours 1 C at 1.09 Å
H ×4 at 0.4034 0.8244 0.7052; neighbours 1 O at 0.97 Å
H ×4 at 0.4601 0.6242 0.6582; neighbours 1 O at 0.97 Å
C ×4 at 0.1508 0.9020 0.4429; neighbours 1 H at 1.09 Å, 2 O at 1.25 Å
S ×4 at 0.6146 0.7500 0.1684; neighbours 4 O at 1.46–1.48 Å
O ×4 at 0.7897 0.6535 0.1275; neighbours 1 S at 1.47 Å, 1 Ce at 2.52 Å
O ×4 at 0.6627 0.8691 0.2684; neighbours 1 S at 1.47 Å, 1 Ce at 2.46 Å
O ×4 at 0.5394 0.8710 0.0763; neighbours 1 S at 1.46 Å, 1 Ce at 2.38 Å
O ×4 at 0.4655 0.6067 0.2000; neighbours 1 S at 1.48 Å, 1 Ce at 2.50 Å
O ×4 at 0.9873 0.8530 0.4042; neighbours 1 C at 1.27 Å, 2 Ce at 2.56–2.66 Å
O ×4 at 0.3036 0.8580 0.3918; neighbours 1 C at 1.25 Å, 2 Ce at 2.57–2.77 Å
O ×4 at 0.4368 0.7572 0.6351; neighbours 2 H at 0.97 Å, 1 Ce at 2.50 Å
Volume 140.5 Å³ per formula unit, formation energy -2343 kJ/mol

---

### Ce7C3I10
Space group P-1 (No. 2), 40 atoms in the conventional cell
Cell: a = 9.613 Å, b = 11.569 Å, c = 13.803 Å, α = 79.36 °, β = 71.19 °, γ = 66.00 °
Ce ×2 at 0.9493 0.1149 0.8249; neighbours 4 C at 2.72 Å, 4 I at 3.27–3.34 Å
Ce ×2 at 0.8305 0.2478 0.1002; neighbours 1 C at 2.30 Å, 5 I at 3.16–3.40 Å
Ce ×2 at 0.5400 0.7931 0.3085; neighbours 2 C at 2.60 Å, 5 I at 3.15–3.38 Å
Ce ×2 at 0.2544 0.0487 0.9206; neighbours 4 C at 2.67–2.73 Å, 4 I at 3.26–3.38 Å
Ce ×2 at 0.1308 0.2782 0.5853; neighbours 2 C at 2.60 Å, 5 I at 3.12–3.40 Å
Ce ×2 at 0.3785 0.9226 0.6402; neighbours 1 C at 2.31 Å, 5 I at 3.16–3.36 Å
Ce ×2 at 0.9584 0.5771 0.1628; neighbours 1 C at 2.30 Å, 5 I at 3.14–3.38 Å
C ×2 at 0.2456 0.1100 0.7227; neighbours 1 C at 1.41 Å, 5 Ce at 2.31–2.72 Å
C ×2 at 0.0390 0.9414 0.9770; neighbours 1 C at 1.41 Å, 5 Ce at 2.30–2.72 Å
C ×2 at 0.1667 0.2271 0.7695; neighbours 1 C at 1.41 Å, 5 Ce at 2.30–2.73 Å
I ×2 at 0.8487 0.6965 0.9574; neighbours 4 Ce at 3.22–3.38 Å
I ×2 at 0.3950 0.9223 0.1213; neighbours 4 Ce at 3.17–3.38 Å
I ×2 at 0.9344 0.1342 0.3051; neighbours 3 Ce at 3.16–3.28 Å
I ×2 at 0.9533 0.5714 0.6369; neighbours 3 Ce at 3.14–3.40 Å
I ×2 at 0.1917 0.7517 0.3768; neighbours 3 Ce at 3.12–3.38 Å
I ×2 at 0.4335 0.3513 0.4768; neighbours 3 Ce at 3.15–3.36 Å
I ×2 at 0.7091 0.3952 0.9067; neighbours 3 Ce at 3.16–3.27 Å
I ×2 at 0.2818 0.0473 0.4300; neighbours 4 Ce at 3.24–3.29 Å
I ×2 at 0.3551 0.4798 0.7748; neighbours 3 Ce at 3.16–3.40 Å
I ×2 at 0.4953 0.2242 0.1690; neighbours 3 Ce at 3.16–3.26 Å
Volume 662.5 Å³ per formula unit, formation energy -2688 kJ/mol

---

### Ce4CNI6
Space group P4_2/mnm (No. 136), 48 atoms in the conventional cell
Cell: a = 13.781 Å, c = 9.600 Å
Ce ×4 at 0.5930 0.4070 0.5000; neighbours 2 N at 2.33 Å, 7 I at 3.47–3.81 Å
Ce ×8 at 0.9099 0.0901 0.3066; neighbours 1 N at 2.30 Å, 2 C at 2.65 Å, 4 I at 3.18–3.34 Å
Ce ×4 at 0.8443 0.8443 0.5000; neighbours 1 C at 2.32 Å, 5 I at 3.21–3.36 Å
C ×4 at 0.9633 0.9633 0.5000; neighbours 1 C at 1.43 Å, 5 Ce at 2.32–2.65 Å
I ×4 at 0.7755 0.2245 0.5000; neighbours 3 Ce at 3.21–3.56 Å
I ×4 at 0.6717 0.6717 0.5000; neighbours 5 Ce at 3.34–3.81 Å
I ×16 at 0.5501 0.2308 0.2496; neighbours 3 Ce at 3.18–3.47 Å
N ×4 at 0.0000 0.0000 0.1517; neighbours 4 Ce at 2.30–2.33 Å
Volume 455.8 Å³ per formula unit, formation energy -1830 kJ/mol

* * *

Crystal structures of CaMg6Ce (±5 kJ/mol)

a) Amm2, 214.2 Å³ per formula unit, relative energy 0.0 kJ/mol; a = 5.207 Å, b = 7.174 Å, c = 11.465 Å
   Ca (0.000, 0.000, 0.895): 12 Mg at 3.36–3.60 Å, 2 Ce at 4.24 Å
   Ce (0.500, 0.000, 0.603): 12 Mg at 3.33–3.59 Å, 2 Ca at 4.24 Å
   Mg (0.000, 0.724, 0.659): 7 Mg at 3.17–3.39 Å, 2 Ce at 3.33 Å, 2 Ca at 3.36–3.42 Å
   Mg (0.000, 0.000, 0.419): 8 Mg at 3.16–3.39 Å, 2 Ce at 3.36 Å, 2 Ca at 3.60 Å
   Mg (0.500, 0.784, 0.339): 7 Mg at 3.09–3.50 Å, 2 Ca at 3.37 Å, 2 Ce at 3.38–3.40 Å
   Mg (0.500, 0.000, 0.087): 8 Mg at 3.17–3.50 Å, 2 Ca at 3.41 Å, 2 Ce at 3.59 Å
b) P4/mmm, 215.5 Å³ per formula unit, relative energy 15.7 kJ/mol; a = 6.773 Å, c = 4.699 Å
   Ca (0.500, 0.500, 0.000): 12 Mg at 3.37 Å
   Ce (0.000, 0.000, 0.000): 12 Mg at 3.34–3.39 Å, 2 Ce at 4.70 Å
   Mg (0.500, 0.000, 0.000): 8 Mg at 3.35 Å, 2 Ca at 3.39 Å, 2 Ce at 3.39 Å
   Mg (0.753, 0.753, 0.500): 2 Ce at 3.34 Å, 8 Mg at 3.35–3.42 Å, 2 Ca at 3.37 Å

* * *

Crystal structures of Ca2CeO4 (±1.1 kcal/mol)

a) Pbam, 100.3 Å³ per formula unit, energy above the lowest 0.0 kcal/mol; a = 5.800 Å, b = 9.896 Å, c = 3.495 Å
   Ca (0.561, 0.179, 0.500): 7 O at 2.31–2.97 Å
   Ce (0.500, 0.500, 0.000): 6 O at 2.19–2.27 Å
   O (0.653, 0.703, 0.000): 1 Ce at 2.19 Å, 4 Ca at 2.42–2.44 Å
   O (0.740, 0.460, 0.500): 2 Ce at 2.27 Å, 3 Ca at 2.31–2.97 Å

b) Pbca, 106.5 Å³ per formula unit, energy above the lowest 10.5 kcal/mol; a = 5.923 Å, b = 6.094 Å, c = 11.801 Å
   Ca (0.514, 0.060, 0.840): 6 O at 2.26–2.86 Å
   Ce (0.500, 0.000, 0.500): 6 O at 2.20–2.27 Å
   O (0.621, 0.435, 0.827): 1 Ce at 2.20 Å, 3 Ca at 2.26–2.37 Å
   O (0.681, 0.316, 0.544): 2 Ce at 2.26 Å, 3 Ca at 2.32–2.86 Å

* * *

Mixtures of solids and their lowest-energy products at 0 K

CeCl3 + Fe: no products of lower energy found
BeI2 + HoI3: no products of lower energy found

* * *

Numbers of Cl neighbours of Ce, 33 sites with Cl alone

neighbours  share
6           79%
9           12%
7           6%
4           3%